Polymorphs of PuBi (calculated, machine-learned potential, ±0.3 kcal/mol)

a) Fm-3m, 64.3 Å³ per formula unit, relative energy 0.0 kcal/mol
   Pu: 6 Bi at 3.18 Å, 12 Pu at 4.50 Å
   Bi: 6 Pu at 3.18 Å
b) Pm-3m, 56.9 Å³ per formula unit, relative energy 4.2 kcal/mol
   Pu: 8 Bi at 3.33 Å, 6 Pu at 3.85 Å
   Bi: 8 Pu at 3.33 Å

* * *

Bond lengths by coordination number

bond   neighbours  average length, median (Å)  average length, middle 80% (Å)  crystals  example
Pu–Cl  6           2.58                        2.58–2.99                       6         PuCl2

* * *

Polymorphs of K2PuCl6 (±6 kJ/mol)

A) P-1, 264.9 Å³ per formula unit, relative energy 0.0 kJ/mol; a = 7.102 Å, b = 7.148 Å, c = 7.153 Å, α = 61.3 °, β = 61.7 °, γ = 61.2 °
   K (0.242, 0.262, 0.271): 9 Cl at 3.12–3.91 Å
   Pu (0.000, 0.000, 0.000): 6 Cl at 2.58 Å
   Cl (0.665, 0.264, 0.843): 1 Pu at 2.58 Å, 3 K at 3.12–3.91 Å
   Cl (0.798, 0.704, 0.271): 1 Pu at 2.58 Å, 3 K at 3.21–3.90 Å
   Cl (0.193, 0.816, 0.691): 1 Pu at 2.58 Å, 3 K at 3.19–3.90 Å
B) C2/m, 264.5 Å³ per formula unit, relative energy 0.2 kJ/mol; a = 12.430 Å, b = 7.130 Å, c = 7.318 Å, β = 125.3 °
   K (0.757, 0.000, 0.272): 9 Cl at 3.11–3.95 Å
   Pu (0.000, 0.000, 0.000): 6 Cl at 2.58 Å
   Cl (0.254, 0.500, 0.844): 1 Pu at 2.58 Å, 3 K at 3.11–3.65 Å
   Cl (0.047, 0.749, 0.291): 1 Pu at 2.58 Å, 3 K at 3.22–3.95 Å

* * *

Crystal structure (±6 kJ/mol per atom)

EuPuRh2
Space group Fm-3m (No. 225), 16 atoms in the conventional cell
Cell: a = 6.851 Å
Eu ×4 at 0.5000 0.0000 0.0000; neighbours 8 Rh at 2.97 Å, 6 Pu at 3.43 Å, 12 Eu at 4.84 Å
Pu ×4 at 0.0000 0.5000 0.5000; neighbours 8 Rh at 2.97 Å, 6 Eu at 3.43 Å
Rh ×8 at 0.7500 0.2500 0.7500; neighbours 4 Pu at 2.97 Å, 4 Eu at 2.97 Å, 6 Rh at 3.43 Å
Volume 80.4 Å³ per formula unit, formation energy -159 kJ/mol

* * *

Lowest-energy products of mixtures of solids, 0 K

PuF4 + RuF4: no products of lower energy found
Co2S3 + Na2S: no products of lower energy found
ZnCl2 + AcCl3: no products of lower energy found
DyBr3 + BaBr2: no products of lower energy found
SiS2 + 4 K ⟶ Si + 2 K2S   -119 ± 6 kcal/mol
3 Ag2S + 2 Nd ⟶ 6 Ag + Nd2S3   -258 ± 9 kcal/mol
RhBr3 + FeBr2: no products of lower energy found
Hf3N4 + NH3: no products of lower energy found

* * *

Polymorphs of PuOF (±7 meV/atom)

A) F-43m, 44.1 Å³ per formula unit, energy above the lowest 59 meV/atom; a = 5.609 Å
   Pu (0.000, 0.500, 0.500): 4 F at 2.43 Å, 4 O at 2.43 Å
   O (0.750, 0.250, 0.250): 4 Pu at 2.43 Å
   F (0.250, 0.750, 0.750): 4 Pu at 2.43 Å

B) P4/nmm, 44.9 Å³ per formula unit, energy above the lowest 0 meV/atom; a = 3.972 Å, c = 5.698 Å; origin choice 2
   Pu (0.250, 0.250, 0.715): 4 O at 2.33 Å, 4 F at 2.56 Å
   O (0.750, 0.250, 0.500): 4 Pu at 2.33 Å
   F (0.250, 0.750, 0.000): 4 Pu at 2.56 Å

* * *

Lowest-energy products of mixtures of solids, 0 K

PuF4 + IrF3: no products of lower energy found

CdI2 + SiI4: no products of lower energy found

3 RbF + Dy → 3 Rb + DyF3
Formation energies (eV): RbF -5.779; Dy 0.000; Rb 0.000; DyF3 -17.613.
ΔE = 3×(0.000) + 1×(-17.613) − 3×(-5.779) − 1×(0.000) ≈ -0.28 ± 0.14 eV

Lu2Se3 + Ni: no products of lower energy found

LiF + BF3 → LiBF4
Formation energies (eV): LiF -6.42; BF3 -12.12; LiBF4 -19.28.
ΔE = 1×(-19.28) − 1×(-6.42) − 1×(-12.12) = -0.74 ± 0.04 eV

NiO + Ag: no products of lower energy found

Cs2S + Lu2S3 → 2 CsLuS2
Formation energies (eV): Cs2S -3.74; Lu2S3 -11.69; CsLuS2 -8.54.
ΔE = 2×(-8.54) − 1×(-3.74) − 1×(-11.69) = -1.65 ± 0.18 eV

ScF3 + Sn: no products of lower energy found

* * *

PuF4 + CoF3: no products of lower energy found

2 SnCl2 + 2 Rh = SnCl4 + Rh2Sn
Formation energies (kcal/mol): SnCl2 −80; Rh 0; SnCl4 −131; Rh2Sn −30.
ΔE = 1×(−131) + 1×(−30) − 2×(−80) − 2×(0) = −1 ± 4 kcal/mol

3 PdS + Cs2S = Cs2Pd3S4
Formation energies (kcal/mol): PdS −20.3; Cs2S −86.3; Cs2Pd3S4 −182.5.
ΔE = 1×(−182.5) − 3×(−20.3) − 1×(−86.3) ≈ −35 ± 5 kcal/mol

Yb2O3 + U: no products of lower energy found

CF4 + TlF: no products of lower energy found

8 BiF3 + 9 Sn = 8 Bi + 3 Sn3F8
Formation energies (kcal/mol): BiF3 −218.5; Sn 0.0; Bi 0.0; Sn3F8 −643.1.
ΔE = 8×(0.0) + 3×(−643.1) − 8×(−218.5) − 9×(0.0) ≈ −181 ± 18 kcal/mol

* * *

3 PuF4 + 4 Lu ⟶ 3 Pu + 4 LuF3   -1235 ± 40 kJ/mol
K2O + Os: no products of lower energy found
KCl + Hg2Cl2: no products of lower energy found
NdI3 + Tl: no products of lower energy found
EuCl3 + 2 CsCl ⟶ Cs2EuCl5   -47 ± 6 kJ/mol
3 ZrBr4 + 4 Ce ⟶ 3 Zr + 4 CeBr3   -1370 ± 40 kJ/mol

* * *

2 PuF4 + Pb -> PbF2 + 2 PuF3   -43 ± 5 kcal/mol
2 ReCl4 + WCl4 -> 2 ReCl3 + WCl6   -11 ± 3 kcal/mol
10 Tm2O3 + 9 ReO2 -> Re + 4 Tm5Re2O12   -89 ± 18 kcal/mol
CdTe + RuTe2: no products of lower energy found
MgS + Rh2S3: no products of lower energy found
LuN + DyN: no products of lower energy found
SnF2 + LiF: no products of lower energy found
Tm2S3 + Sb2S3: no products of lower energy found
SnTe + Dy2Te3: no products of lower energy found
3 NiBr2 + 2 Pr -> 3 Ni + 2 PrBr3   -258 ± 5 kcal/mol